Relaxed crystal structures (calculated, ±5 kJ/mol per atom)

### Li3Mo
Space group Pm-3m (No. 221), 4 atoms in the conventional cell
Cell: a = 4.041 Å
Li ×3 at 0.5000 0.0000 0.0000; neighbours 4 Mo at 2.86 Å, 8 Li at 2.86 Å
Mo ×1 at 0.5000 0.5000 0.5000; neighbours 12 Li at 2.86 Å
Volume 66.0 Å³ per formula unit, formation energy 321 kJ/mol

### Li6MoN4
Space group P4_2/nmc (No. 137), 22 atoms in the conventional cell, origin choice 2
Cell: a = 6.623 Å, c = 4.878 Å
Li ×8 at 0.5366 0.0366 0.7500; neighbours 4 N at 2.05–2.15 Å
Li ×4 at 0.7500 0.7500 0.1708; neighbours 4 N at 2.02–2.18 Å
Mo ×2 at 0.2500 0.7500 0.7500; neighbours 4 N at 1.87 Å
N ×8 at 0.7500 0.0083 0.4488; neighbours 1 Mo at 1.87 Å, 6 Li at 2.02–2.18 Å
Volume 107.0 Å³ per formula unit, formation energy -803 kJ/mol

Relaxed crystal structures (±0.05 eV per atom)

Li3MoN2
Space group R-3 (No. 148), 144 atoms in the conventional cell
Cell: a = 13.912 Å, c = 8.261 Å
Li ×18 at 0.5054 0.7728 0.7252; neighbours 4 N at 2.06–2.31 Å
Li ×18 at 0.5499 0.6615 0.3895; neighbours 3 N at 1.94–2.19 Å
Li ×18 at 0.1801 0.3217 0.0895; neighbours 4 N at 2.08–2.29 Å
Li ×18 at 0.4310 0.5880 0.1068; neighbours 4 N at 1.93–2.19 Å
Mo ×6 at 0.3333 0.6667 0.9242; neighbours 4 N at 1.97–2.00 Å
Mo ×18 at 0.4076 0.0643 0.5652; neighbours 4 N at 1.97–2.18 Å
N ×3 at 0.3333 0.6667 0.1667; neighbours 2 Mo at 2.00 Å, 6 Li at 2.19 Å
N ×9 at 0.5000 0.0000 0.5000; neighbours 2 Mo at 1.97 Å, 6 Li at 2.14–2.19 Å
N ×18 at 0.1774 0.5743 0.8559; neighbours 2 Mo at 1.97–2.17 Å, 6 Li at 2.05–2.31 Å
N ×18 at 0.3254 0.9122 0.1609; neighbours 5 Li at 1.93–2.29 Å, 2 Mo at 1.97–2.18 Å
Volume 57.7 Å³ per formula unit, formation energy -2.14 eV per formula unit

LiNdMo2O8
Space group I-4 (No. 82), 24 atoms in the conventional cell
Cell: a = 5.201 Å, c = 11.216 Å
Li ×2 at 0.5000 0.0000 0.7500; neighbours 8 O at 2.40–2.46 Å
Nd ×2 at 0.0000 0.0000 0.5000; neighbours 8 O at 2.41–2.44 Å
Mo ×2 at 0.0000 0.5000 0.7500; neighbours 4 O at 1.77 Å
Mo ×2 at 0.0000 0.0000 0.0000; neighbours 4 O at 1.78 Å
O ×8 at 0.1526 0.2602 0.6629; neighbours 1 Mo at 1.77 Å, 1 Nd at 2.41 Å, 1 Li at 2.46 Å
O ×8 at 0.2454 0.1502 0.9148; neighbours 1 Mo at 1.78 Å, 1 Li at 2.40 Å, 1 Nd at 2.44 Å
Volume 151.7 Å³ per formula unit, formation energy -30.23 eV per formula unit

RbLiNd2Mo4O16
Space group C2/c (No. 15), 96 atoms in the conventional cell
Cell: a = 5.267 Å, b = 12.891 Å, c = 19.492 Å, β = 92.96 °
Rb ×4 at 0.5000 0.4656 0.7500; neighbours 10 O at 2.77–3.15 Å
Li ×4 at 0.5000 0.1841 0.7500; neighbours 4 O at 2.02–2.05 Å
Nd ×8 at 0.9994 0.1466 0.0333; neighbours 8 O at 2.36–2.54 Å
Mo ×8 at 0.0063 0.2533 0.6495; neighbours 4 O at 1.73–1.84 Å
Mo ×8 at 0.4859 0.0621 0.9066; neighbours 5 O at 1.73–2.52 Å
O ×8 at 0.7590 0.3464 0.6353; neighbours 1 Mo at 1.78 Å, 1 Nd at 2.36 Å, 1 Rb at 3.09 Å
O ×8 at 0.3483 0.1671 0.9563; neighbours 1 Mo at 1.83 Å, 2 Nd at 2.45–2.54 Å
O ×8 at 0.7290 0.2121 0.2142; neighbours 1 Mo at 1.74 Å, 1 Li at 2.05 Å, 1 Rb at 2.77 Å
O ×8 at 0.2778 0.0438 0.3968; neighbours 1 Mo at 1.76 Å, 1 Nd at 2.44 Å, 1 Rb at 3.15 Å
O ×8 at 0.8623 0.1379 0.6717; neighbours 2 Mo at 1.73–2.52 Å, 1 Rb at 2.77 Å
O ×8 at 0.1135 0.4092 0.3289; neighbours 1 Mo at 1.73 Å, 1 Li at 2.02 Å, 1 Rb at 3.07 Å
O ×8 at 0.6689 0.2616 0.0688; neighbours 1 Mo at 1.84 Å, 2 Nd at 2.42–2.44 Å
O ×8 at 0.7440 0.4809 0.0392; neighbours 1 Mo at 1.81 Å, 2 Nd at 2.48 Å
Volume 330.4 Å³ per formula unit, formation energy -61.10 eV per formula unit

LiTlNd2Mo4O16
Space group C2/c (No. 15), 96 atoms in the conventional cell
Cell: a = 5.276 Å, b = 12.854 Å, c = 19.528 Å, β = 93.21 °
Li ×4 at 0.0000 0.3163 0.2500; neighbours 4 O at 2.01–2.05 Å
Nd ×8 at 0.5001 0.3534 0.9667; neighbours 8 O at 2.36–2.53 Å
Tl ×4 at 0.0000 0.0354 0.2500; neighbours 8 O at 2.74–3.11 Å
Mo ×8 at 0.0093 0.2530 0.6494; neighbours 4 O at 1.74–1.84 Å
Mo ×8 at 0.9847 0.4380 0.4069; neighbours 5 O at 1.73–2.52 Å
O ×8 at 0.1705 0.2383 0.5689; neighbours 1 Mo at 1.84 Å, 2 Nd at 2.41–2.45 Å
O ×8 at 0.1332 0.1368 0.8287; neighbours 2 Mo at 1.74–2.52 Å, 1 Tl at 2.76 Å
O ×8 at 0.7439 0.4809 0.0392; neighbours 1 Mo at 1.81 Å, 2 Nd at 2.48 Å
O ×8 at 0.6526 0.1670 0.5434; neighbours 1 Mo at 1.83 Å, 2 Nd at 2.45–2.53 Å
O ×8 at 0.2609 0.1544 0.1352; neighbours 1 Mo at 1.78 Å, 1 Nd at 2.36 Å, 1 Tl at 3.10 Å
O ×8 at 0.7222 0.0446 0.1029; neighbours 1 Mo at 1.76 Å, 1 Nd at 2.44 Å
O ×8 at 0.7695 0.2882 0.7853; neighbours 1 Mo at 1.74 Å, 1 Li at 2.05 Å, 1 Tl at 2.74 Å
O ×8 at 0.3903 0.0917 0.6707; neighbours 1 Mo at 1.73 Å, 1 Li at 2.01 Å, 1 Tl at 3.11 Å
Volume 330.6 Å³ per formula unit, formation energy -58.50 eV per formula unit